Relaxed crystal structures (calculated, from a machine-learned potential, ±0.03 eV per atom)

Li2CuSiO4
Space group P2_1 (No. 4), 16 atoms in the conventional cell
Cell: a = 5.208 Å, b = 4.782 Å, c = 6.503 Å, β = 90.87 °
Li ×2 at 0.8363 0.0022 0.2240; neighbours 4 O at 1.90–2.28 Å
Li ×2 at 0.6601 0.4989 0.9981; neighbours 4 O at 1.90–1.95 Å
Cu ×2 at 0.7069 0.5064 0.4945; neighbours 4 O at 1.89–2.14 Å
Si ×2 at 0.8266 0.9945 0.7626; neighbours 4 O at 1.59–1.67 Å
O ×2 at 0.6911 0.1081 0.5443; neighbours 1 Si at 1.67 Å, 2 Cu at 1.93–2.14 Å, 1 Li at 2.28 Å
O ×2 at 0.6890 0.1032 0.9649; neighbours 1 Si at 1.59 Å, 3 Li at 1.90 Å
O ×2 at 0.8111 0.6518 0.7520; neighbours 1 Si at 1.64 Å, 1 Cu at 1.89 Å, 2 Li at 1.94–1.97 Å
O ×2 at 0.1300 0.0888 0.7600; neighbours 1 Si at 1.64 Å, 1 Cu at 1.91 Å, 2 Li at 1.95–1.99 Å
Volume 81.0 Å³ per formula unit, formation energy -18.27 eV per formula unit

---

Li2CuSiO4
Space group Pnma (No. 62), 32 atoms in the conventional cell
Cell: a = 10.280 Å, b = 6.212 Å, c = 5.087 Å
Li ×8 at 0.8281 0.9888 0.2104; neighbours 4 O at 1.89–2.03 Å
Cu ×4 at 0.9179 0.2500 0.8236; neighbours 4 O at 1.91–1.99 Å
Si ×4 at 0.5749 0.2500 0.1957; neighbours 4 O at 1.63 Å
O ×8 at 0.6485 0.0375 0.3144; neighbours 1 Si at 1.64 Å, 1 Cu at 1.91 Å, 2 Li at 1.94–2.03 Å
O ×4 at 0.5837 0.2500 0.8765; neighbours 1 Si at 1.63 Å, 2 Li at 1.93 Å, 1 Cu at 1.99 Å
O ×4 at 0.9230 0.2500 0.2142; neighbours 1 Si at 1.63 Å, 2 Li at 1.89 Å, 1 Cu at 1.99 Å
Volume 81.2 Å³ per formula unit, formation energy -18.59 eV per formula unit